# Relaxed crystal structures (computed, machine-learned potential, ±1.2 kcal/mol per atom)

### ZrTi
Space group P-6m2 (No. 187), 2 atoms in the conventional cell
Cell: a = 3.104 Å, c = 4.899 Å
Zr ×1 at 0.0000 0.0000 0.0000; neighbours 6 Ti at 3.04 Å, 6 Zr at 3.10 Å
Ti ×1 at 0.3333 0.6667 0.5000; neighbours 6 Zr at 3.04 Å, 6 Ti at 3.10 Å
Volume 40.9 Å³ per formula unit, formation energy 3 kcal/mol

### TmScO3
Space group Amm2 (No. 38), 10 atoms in the conventional cell
Cell: a = 3.520 Å, b = 4.087 Å, c = 10.548 Å
Tm ×2 at 0.5000 0.0000 0.6548; neighbours 6 O at 2.22–2.29 Å
Sc ×2 at 0.0000 0.5000 0.4701; neighbours 5 O at 1.96–2.10 Å
O ×2 at 0.0000 0.0000 0.5165; neighbours 2 Sc at 2.10 Å, 2 Tm at 2.29 Å
O ×2 at 0.0000 0.5000 0.2844; neighbours 1 Sc at 1.96 Å, 2 Tm at 2.23 Å
O ×2 at 0.5000 0.5000 0.5734; neighbours 2 Sc at 2.07 Å, 2 Tm at 2.22 Å
Volume 75.9 Å³ per formula unit, formation energy -445 kcal/mol

### Co6O7F5
Space group P1 (No. 1), 18 atoms in the conventional cell
Cell: a = 4.535 Å, b = 5.401 Å, c = 7.306 Å, α = 84.65 °, β = 86.14 °, γ = 83.79 °
Co ×1 at 0.5309 0.5196 0.0090; neighbours 5 O at 1.85–1.98 Å, 1 F at 2.36 Å
Co ×1 at 0.4983 0.1694 0.3319; neighbours 4 O at 1.85–1.88 Å, 2 F at 2.05–2.08 Å
Co ×1 at 0.4930 0.8273 0.6649; neighbours 4 O at 1.85–1.88 Å, 2 F at 2.09–2.14 Å
Co ×1 at 0.9996 0.3290 0.6688; neighbours 2 O at 1.82 Å, 4 F at 1.94–2.02 Å
Co ×1 at 0.9877 0.6672 0.3225; neighbours 3 O at 1.81–1.84 Å, 3 F at 1.96–2.06 Å
Co ×1 at 0.9955 0.9921 0.0026; neighbours 3 O at 1.82–1.85 Å, 3 F at 1.86–1.91 Å
O ×1 at 0.8190 0.7202 0.1026; neighbours 3 Co at 1.81–1.98 Å
O ×1 at 0.6958 0.5309 0.7681; neighbours 3 Co at 1.82–1.88 Å
O ×1 at 0.7001 0.2100 0.1041; neighbours 3 Co at 1.85 Å
O ×1 at 0.6910 0.8702 0.4334; neighbours 3 Co at 1.84–1.87 Å
O ×1 at 0.2998 0.1285 0.5652; neighbours 3 Co at 1.82–1.88 Å
O ×1 at 0.3116 0.4732 0.2314; neighbours 3 Co at 1.83–1.87 Å
O ×1 at 0.3047 0.7902 0.8977; neighbours 3 Co at 1.85 Å
F ×1 at 0.8018 0.3640 0.4380; neighbours 3 Co at 1.95–2.05 Å
F ×1 at 0.8087 0.0247 0.7816; neighbours 3 Co at 1.86–2.14 Å
F ×1 at 0.1929 0.9763 0.2188; neighbours 3 Co at 1.86–2.08 Å
F ×1 at 0.1861 0.2772 0.9030; neighbours 3 Co at 1.91–2.36 Å
F ×1 at 0.1835 0.6299 0.5561; neighbours 3 Co at 1.96–2.09 Å
Volume 176.8 Å³ per formula unit, formation energy -591 kcal/mol

### BaMnFeF7
Space group P2_1/c (No. 14), 40 atoms in the conventional cell
Cell: a = 5.478 Å, b = 10.925 Å, c = 9.102 Å, β = 94.47 °
Ba ×4 at 0.2268 0.6677 0.0422; neighbours 12 F at 2.60–3.09 Å
Mn ×4 at 0.1885 0.4362 0.6196; neighbours 6 F at 2.06–2.13 Å
Fe ×4 at 0.6937 0.6220 0.7659; neighbours 6 F at 1.90–1.96 Å
F ×4 at 0.7139 0.9030 0.4767; neighbours 1 Fe at 1.93 Å, 3 Ba at 2.88–2.93 Å
F ×4 at 0.3450 0.1470 0.9424; neighbours 1 Fe at 1.91 Å, 1 Mn at 2.09 Å, 1 Ba at 3.09 Å
F ×4 at 0.0990 0.2346 0.2141; neighbours 1 Fe at 1.94 Å, 1 Mn at 2.13 Å, 2 Ba at 3.02–3.04 Å
F ×4 at 0.4055 0.7152 0.7848; neighbours 1 Fe at 1.90 Å, 2 Ba at 2.66 Å
F ×4 at 0.4916 0.9705 0.7519; neighbours 1 Fe at 1.94 Å, 1 Mn at 2.06 Å, 1 Ba at 2.76 Å
F ×4 at 0.1415 0.6000 0.5075; neighbours 2 Mn at 2.07–2.11 Å, 1 Ba at 2.60 Å
F ×4 at 0.9868 0.5191 0.7826; neighbours 1 Fe at 1.96 Å, 1 Mn at 2.12 Å, 2 Ba at 2.89–3.08 Å
Volume 135.8 Å³ per formula unit, formation energy -745 kcal/mol

### Na2NiV2H4O6F6
Space group P2_1/c (No. 14), 42 atoms in the conventional cell
Cell: a = 8.150 Å, b = 5.209 Å, c = 10.187 Å, β = 90.37 °
Na ×4 at 0.9649 0.9499 0.8337; neighbours 6 F at 2.24–2.41 Å, 1 O at 2.77 Å
V ×4 at 0.2105 0.5316 0.0088; neighbours 2 O at 1.63–1.65 Å, 4 F at 1.87–2.17 Å
Ni ×2 at 0.5000 0.0000 0.0000; neighbours 6 O at 1.99–2.06 Å
H ×4 at 0.3385 0.9448 0.7807; neighbours 1 O at 0.98 Å
H ×4 at 0.5003 0.0879 0.7571; neighbours 1 O at 0.97 Å
O ×4 at 0.4550 0.9406 0.8034; neighbours 2 H at 0.97 Å, 1 Ni at 2.06 Å
O ×4 at 0.3596 0.3279 0.9884; neighbours 1 V at 1.63 Å, 1 Ni at 2.06 Å
O ×4 at 0.2989 0.8064 0.0490; neighbours 1 V at 1.65 Å, 1 Ni at 1.99 Å, 1 Na at 2.77 Å
F ×4 at 0.0239 0.2762 0.9688; neighbours 2 V at 2.06–2.17 Å, 2 Na at 2.24–2.33 Å
F ×4 at 0.1748 0.6247 0.8335; neighbours 1 V at 1.87 Å, 2 Na at 2.24–2.41 Å
F ×4 at 0.1645 0.4288 0.1842; neighbours 1 V at 1.90 Å, 2 Na at 2.24–2.32 Å
Volume 216.2 Å³ per formula unit, formation energy -1070 kcal/mol

### BeLaO3
Space group Pm-3m (No. 221), 5 atoms in the conventional cell
Cell: a = 3.677 Å
La ×1 at 0.5000 0.5000 0.5000; neighbours 12 O at 2.60 Å
Be ×1 at 0.0000 0.0000 0.0000; neighbours 6 O at 1.84 Å
O ×3 at 0.0000 0.0000 0.5000; neighbours 2 Be at 1.84 Å, 4 La at 2.60 Å
Volume 49.7 Å³ per formula unit, formation energy -314 kcal/mol

### MoW3Te2Se2S4
Space group P3m1 (No. 156), 12 atoms in the conventional cell
Cell: a = 3.266 Å, c = 34.561 Å
Te ×1 at 0.3333 0.6667 0.7152; neighbours 3 W at 2.68 Å, 6 Te at 3.27 Å
Te ×1 at 0.3333 0.6667 0.6048; neighbours 3 W at 2.68 Å, 6 Te at 3.27 Å
Mo ×1 at 0.3333 0.6667 0.1032; neighbours 6 S at 2.43 Å
W ×1 at 0.3333 0.6667 0.4609; neighbours 6 Se at 2.52 Å
W ×1 at 0.6667 0.3333 0.2787; neighbours 6 S at 2.43 Å
W ×1 at 0.6667 0.3333 0.6601; neighbours 6 Te at 2.68 Å, 6 W at 3.27 Å
Se ×1 at 0.6667 0.3333 0.4124; neighbours 3 W at 2.52 Å
Se ×1 at 0.6667 0.3333 0.5094; neighbours 3 W at 2.52 Å
S ×1 at 0.3333 0.6667 0.3231; neighbours 3 W at 2.43 Å
S ×1 at 0.6667 0.3333 0.0591; neighbours 3 Mo at 2.43 Å
S ×1 at 0.6667 0.3333 0.1474; neighbours 3 Mo at 2.43 Å
S ×1 at 0.3333 0.6667 0.2344; neighbours 3 W at 2.43 Å
Volume 319.2 Å³ per formula unit, formation energy -160 kcal/mol

### Rb3GdF6
Space group I4/mmm (No. 139), 20 atoms in the conventional cell
Cell: a = 7.071 Å, c = 9.582 Å
Rb ×4 at 0.0000 0.5000 0.2500; neighbours 8 F at 2.75–3.54 Å
Rb ×2 at 0.0000 0.0000 0.5000; neighbours 2 F at 2.56 Å
Gd ×2 at 0.5000 0.5000 0.5000; neighbours 6 F at 2.19–2.23 Å
F ×8 at 0.8093 0.5000 0.5000; neighbours 1 Gd at 2.19 Å, 2 Rb at 2.75 Å
F ×4 at 0.5000 0.5000 0.7328; neighbours 1 Gd at 2.23 Å, 5 Rb at 2.56–3.54 Å
Volume 239.6 Å³ per formula unit, formation energy -784 kcal/mol

---

### Ca2HgBi
Space group Fm-3m (No. 225), 16 atoms in the conventional cell
Cell: a = 7.697 Å
Ca ×8 at 0.2500 0.2500 0.2500; neighbours 4 Hg at 3.33 Å, 4 Bi at 3.33 Å, 6 Ca at 3.85 Å
Hg ×4 at 0.5000 0.0000 0.0000; neighbours 8 Ca at 3.33 Å
Bi ×4 at 0.0000 0.0000 0.0000; neighbours 8 Ca at 3.33 Å
Volume 114.0 Å³ per formula unit, formation energy -67 kcal/mol

### CaMnO2
Space group Pnma (No. 62), 16 atoms in the conventional cell
Cell: a = 11.190 Å, b = 3.160 Å, c = 5.642 Å
Ca ×4 at 0.6339 0.2500 0.0017; neighbours 6 O at 2.28–2.49 Å
Mn ×4 at 0.6112 0.2500 0.4957; neighbours 6 O at 2.19–2.69 Å
O ×4 at 0.6960 0.7500 0.2793; neighbours 3 Mn at 2.21–2.69 Å, 3 Ca at 2.28–2.33 Å
O ×4 at 0.5458 0.7500 0.7368; neighbours 3 Mn at 2.19–2.21 Å, 3 Ca at 2.39–2.49 Å
Volume 49.9 Å³ per formula unit, formation energy -232 kcal/mol

### Li7Br3O2
Space group I4/mmm (No. 139), 24 atoms in the conventional cell
Cell: a = 3.907 Å, c = 21.407 Å
Li ×8 at 0.5000 0.0000 0.0928; neighbours 2 O at 1.95 Å, 4 Br at 2.79–2.84 Å
Li ×4 at 0.0000 0.0000 0.1797; neighbours 1 O at 1.88 Å, 5 Br at 2.77–2.81 Å
Li ×2 at 0.0000 0.0000 0.0000; neighbours 2 O at 1.96 Å, 4 Br at 2.76 Å
Br ×2 at 0.0000 0.0000 0.5000; neighbours 12 Li at 2.76–2.79 Å
Br ×4 at 0.5000 0.5000 0.1890; neighbours 9 Li at 2.77–2.84 Å
O ×4 at 0.5000 0.5000 0.4082; neighbours 6 Li at 1.88–1.96 Å
Volume 163.3 Å³ per formula unit, formation energy -528 kcal/mol